# Crystal structures (computed, ±0.03 eV/atom)

Na3Li3Al2F12
Space group Ia-3d (No. 230), 160 atoms in the conventional cell
Cell: a = 12.008 Å
Na ×24 at 0.2500 0.3750 0.5000; neighbours 8 F at 2.34–2.50 Å
Li ×24 at 0.0000 0.2500 0.3750; neighbours 4 F at 1.83 Å
Al ×16 at 0.2500 0.2500 0.2500; neighbours 6 F at 1.80 Å
F ×96 at 0.1096 0.2056 0.2795; neighbours 1 Al at 1.80 Å, 1 Li at 1.83 Å, 2 Na at 2.34–2.50 Å
Volume 216.4 Å³ per formula unit, formation energy -3.503 eV/atom
Same arrangement of atoms: La3Tm2Ga3O12, Mg2Y3Ge3O12, Li3Nd3Te2O12, Al2Fe3Si3O12

---

CoFeP2O8
Space group P2_1/m (No. 11), 24 atoms in the conventional cell
Cell: a = 4.771 Å, b = 5.769 Å, c = 9.672 Å, β = 91.04 °
Fe ×2 at 0.5541 0.7500 0.7708; neighbours 6 O at 1.91–2.10 Å
Co ×2 at 0.0441 0.2500 0.7281; neighbours 6 O at 1.84–2.11 Å
P ×2 at 0.6056 0.2500 0.9066; neighbours 4 O at 1.51–1.56 Å
P ×2 at 0.1078 0.7500 0.5915; neighbours 4 O at 1.50–1.55 Å
O ×2 at 0.3412 0.7500 0.9395; neighbours 1 P at 1.51 Å, 1 Fe at 1.94 Å
O ×2 at 0.2911 0.2500 0.8770; neighbours 1 P at 1.52 Å, 1 Co at 1.84 Å
O ×4 at 0.7527 0.0431 0.8337; neighbours 1 P at 1.56 Å, 1 Fe at 2.03 Å, 1 Co at 2.11 Å
O ×4 at 0.2614 0.9562 0.6630; neighbours 1 P at 1.55 Å, 1 Co at 2.09 Å, 1 Fe at 2.10 Å
O ×2 at 0.7974 0.7500 0.6165; neighbours 1 P at 1.50 Å, 1 Fe at 1.91 Å
O ×2 at 0.8418 0.2500 0.5642; neighbours 1 P at 1.53 Å, 1 Co at 1.84 Å
Volume 133.1 Å³ per formula unit, formation energy -2.059 eV/atom

---

MgDyMnS4
Space group C2/c (No. 15), 28 atoms in the conventional cell
Cell: a = 10.437 Å, b = 10.393 Å, c = 7.658 Å, β = 132.40 °
Dy ×4 at 0.2500 0.2500 0.0000; neighbours 6 S at 2.67–2.71 Å
Mg ×4 at 0.5000 0.1309 0.7500; neighbours 4 S at 2.44–2.47 Å
Mn ×4 at 0.0000 0.0000 0.5000; neighbours 6 S at 2.40–2.78 Å
S ×8 at 0.2264 0.0067 0.4899; neighbours 2 Mn at 2.42–2.78 Å, 1 Mg at 2.47 Å, 1 Dy at 2.68 Å
S ×8 at 0.9840 0.2308 0.9783; neighbours 1 Mn at 2.40 Å, 1 Mg at 2.44 Å, 2 Dy at 2.67–2.71 Å
Volume 153.4 Å³ per formula unit, formation energy -1.569 eV/atom

---

LaNb3O9
Space group P1 (No. 1), 26 atoms in the conventional cell
Cell: a = 5.555 Å, b = 8.762 Å, c = 8.794 Å, α = 66.71 °, β = 72.06 °, γ = 71.62 °
La ×1 at 0.3486 0.3374 0.9961; neighbours 12 O at 2.55–2.95 Å
La ×1 at 0.6862 0.6650 0.9949; neighbours 12 O at 2.56–2.97 Å
Nb ×1 at 0.6037 0.0853 0.7366; neighbours 6 O at 1.85–2.11 Å
Nb ×1 at 0.7759 0.2405 0.2562; neighbours 6 O at 1.83–2.14 Å
Nb ×1 at 0.1029 0.5889 0.2542; neighbours 6 O at 1.83–2.14 Å
Nb ×1 at 0.9402 0.4111 0.7348; neighbours 6 O at 1.85–2.14 Å
Nb ×1 at 0.2674 0.7631 0.7283; neighbours 6 O at 1.83–2.18 Å
Nb ×1 at 0.4496 0.9187 0.2424; neighbours 6 O at 1.87–2.09 Å
O ×1 at 0.5003 0.9973 0.0032; neighbours 2 Nb at 1.89–2.11 Å, 2 La at 2.79–2.81 Å
O ×1 at 0.5698 0.0996 0.2358; neighbours 2 Nb at 1.88–2.02 Å, 1 La at 2.61 Å
O ×1 at 0.0936 0.0945 0.2334; neighbours 2 Nb at 1.83–2.09 Å, 1 La at 2.73 Å
O ×1 at 0.1552 0.6493 0.0026; neighbours 2 Nb at 2.01–2.18 Å, 3 La at 2.59–2.97 Å
O ×1 at 0.8100 0.3488 0.0015; neighbours 2 Nb at 2.03–2.12 Å, 3 La at 2.61–2.95 Å
O ×1 at 0.9957 0.4950 0.5006; neighbours 2 Nb at 1.85–1.96 Å
O ×1 at 0.6578 0.1666 0.5023; neighbours 2 Nb at 1.85–1.95 Å
O ×1 at 0.9153 0.4231 0.2304; neighbours 2 Nb at 1.90–2.14 Å, 2 La at 2.62–2.76 Å
O ×1 at 0.7218 0.2519 0.7685; neighbours 2 Nb at 1.92–2.01 Å, 1 La at 2.55 Å
O ×1 at 0.7474 0.7432 0.2384; neighbours 2 Nb at 1.87–2.02 Å, 1 La at 2.63 Å
O ×1 at 0.2439 0.2465 0.7724; neighbours 2 Nb at 1.86–2.07 Å, 1 La at 2.66 Å
O ×1 at 0.4177 0.4238 0.2280; neighbours 2 Nb at 1.90–2.14 Å, 2 La at 2.60–2.75 Å
O ×1 at 0.5668 0.5758 0.7742; neighbours 2 Nb at 1.95–2.14 Å, 2 La at 2.56–2.67 Å
O ×1 at 0.3285 0.8361 0.4975; neighbours 2 Nb at 1.83–2.03 Å
O ×1 at 0.0687 0.5744 0.7724; neighbours 2 Nb at 1.96–2.12 Å, 2 La at 2.56–2.69 Å
O ×1 at 0.2657 0.7499 0.2344; neighbours 2 Nb at 1.83–2.08 Å, 1 La at 2.75 Å
O ×1 at 0.9001 0.9025 0.7659; neighbours 2 Nb at 1.90–2.02 Å, 1 La at 2.56 Å
O ×1 at 0.4174 0.9032 0.7713; neighbours 2 Nb at 1.88–2.04 Å, 1 La at 2.66 Å
Volume 182.4 Å³ per formula unit, formation energy -3.075 eV/atom